Polymorphs of Ti2S3O12 (calculated, ±11 kJ/mol)

a) P2_1/c, 214.9 Å³ per formula unit, energy above the lowest 0.0 kJ/mol; a = 8.411 Å, b = 8.632 Å, c = 14.440 Å, β = 124.9 °
   Ti: 6 O at 1.96–2.07 Å
   S: 4 O at 1.45–1.48 Å
   O: 1 S at 1.45–1.48 Å, 1 Ti at 1.96–2.07 Å
b) P-1, 227.2 Å³ per formula unit, energy above the lowest 2.4 kJ/mol; a = 8.334 Å, b = 8.369 Å, c = 8.852 Å, α = 62.1 °, β = 62.8 °, γ = 60.6 °
   Ti: 6 O at 1.97–2.06 Å
   S: 4 O at 1.45–1.48 Å
   O: 1 S at 1.45–1.48 Å, 1 Ti at 1.97–2.06 Å

* * *

MgZTiS4, Z = Al, Ga and In, space group Imma (No. 74) (±0.03 eV/atom)

MgAlTiS4: a 7.184 Å; b 7.193 Å; c 10.418 Å; volume per formula unit 134.6 Å³; Z–S distance 2.42 Å; formation energy -1.482 eV/atom. MgGaTiS4: a 7.180 Å; b 7.243 Å; c 10.518 Å; volume per formula unit 136.8 Å³; Z–S distance 2.46 Å; formation energy -1.268 eV/atom. MgInTiS4: a 7.300 Å; b 7.502 Å; c 10.684 Å; volume per formula unit 146.3 Å³; Z–S distance 2.58 Å; formation energy -1.272 eV/atom.

* * *

Reaction energies between solids at 0 K

TiS2 + GeS ⟶ TiGeS3   -2 ± 3 kcal/mol
2 TiO2 + 3 SnO2 ⟶ Ti2Sn3O10   10 ± 6 kcal/mol
11 Fe2O3 + Na2O ⟶ 2 NaFe11O17   27 ± 15 kcal/mol
NaCl + TmCl3 ⟶ NaTmCl4   -2 ± 1 kcal/mol
ScCl3 + 3 LiCl ⟶ Li3ScCl6   0 ± 1.7 kcal/mol
Cr2O3 + 3 Al2O3 ⟶ 2 Al3CrO6   9 ± 8 kcal/mol
2 Cs2O + ZnO ⟶ Cs4ZnO3   -19 ± 3 kcal/mol
5 Rb2O + N2O5 ⟶ 2 Rb5NO5   -74 ± 17 kcal/mol

* * *

Crystal structures (±3 kJ/mol per atom)

MgTiVS4
Space group Imma (No. 74), 28 atoms in the conventional cell
Cell: a = 7.210 Å, b = 7.362 Å, c = 10.105 Å
Mg ×4 at 0.5000 0.2500 0.3760; neighbours 4 S at 2.38–2.40 Å
Ti ×4 at 0.2500 0.7500 0.2500; neighbours 6 S at 2.45–2.47 Å
V ×4 at 0.0000 0.5000 0.5000; neighbours 6 S at 2.46 Å
S ×8 at 0.5000 0.5207 0.2434; neighbours 1 Mg at 2.40 Å, 1 V at 2.46 Å, 2 Ti at 2.47 Å
S ×8 at 0.7732 0.7500 0.4917; neighbours 1 Mg at 2.38 Å, 1 Ti at 2.45 Å, 2 V at 2.46 Å
Volume 134.1 Å³ per formula unit, formation energy -938 kJ/mol

Mg2TiV3S8
Space group R-3m (No. 166), 42 atoms in the conventional cell
Cell: a = 7.244 Å, c = 17.596 Å
Mg ×6 at 0.3333 0.6667 0.5406; neighbours 4 S at 2.38–2.40 Å
Ti ×3 at 0.0000 0.0000 0.5000; neighbours 6 S at 2.45 Å
V ×9 at 0.6667 0.8333 0.3333; neighbours 6 S at 2.44 Å
S ×18 at 0.6935 0.8467 0.5864; neighbours 1 Mg at 2.40 Å, 1 Ti at 2.45 Å, 2 V at 2.46 Å
S ×6 at 0.0000 0.0000 0.2613; neighbours 1 Mg at 2.38 Å, 3 V at 2.44 Å
Volume 266.7 Å³ per formula unit, formation energy -1762 kJ/mol

Mg2TiW3S8
Space group R3m (No. 160), 42 atoms in the conventional cell
Cell: a = 6.865 Å, c = 18.078 Å
Mg ×3 at 0.6667 0.3333 0.1959; neighbours 4 S at 2.30–2.45 Å
Mg ×3 at 0.6667 0.3333 0.3503; neighbours 6 S at 2.43–2.56 Å
Ti ×3 at 0.0000 0.0000 0.4953; neighbours 6 S at 2.33–2.69 Å
W ×9 at 0.7305 0.8652 0.3468; neighbours 6 S at 2.36–2.59 Å, 2 W at 2.78 Å
S ×9 at 0.0158 0.5079 0.2677; neighbours 2 Mg at 2.45–2.56 Å, 2 W at 2.59 Å, 1 Ti at 2.69 Å
S ×9 at 0.8291 0.6582 0.4320; neighbours 1 Ti at 2.33 Å, 2 W at 2.41 Å, 1 Mg at 2.43 Å
S ×3 at 0.0000 0.0000 0.2510; neighbours 3 W at 2.36 Å
S ×3 at 0.3333 0.6667 0.4020; neighbours 1 Mg at 2.30 Å, 3 W at 2.56 Å
Volume 245.9 Å³ per formula unit, formation energy -1392 kJ/mol

* * *

Lowest-energy products of mixtures of solids, 0 K

5 TiS2 + Os -> OsS2 + Ti5S8   -36 ± 50 kJ/mol
5 CoF2 + 2 Ta -> 5 Co + 2 TaF5   -482 ± 30 kJ/mol
6 CuSe + 3 Pt -> PtCu3 + Cu3Se2 + 2 PtSe2   -152 ± 60 kJ/mol
PbF4 + 2 Ca -> Pb + 2 CaF2   -1563 ± 13 kJ/mol
ThO2 + U: no products of lower energy found
2 Tc2O7 + 7 Hf -> 4 Tc + 7 HfO2   -5737 ± 50 kJ/mol
H2O + Sn: no products of lower energy found
Ag2Te + CdTe: no products of lower energy found

* * *

TiS2 + 4 Rb = Ti + 2 Rb2S   -3.03 ± 0.2 eV
2 TlF + 2 CoF3 = CoF2 + TlF3 + TlCoF3   -2.05 ± 0.09 eV

* * *

Crystal structures (±0.03 eV/atom)

### TiSiO4
Space group Cmcm (No. 63), 24 atoms in the conventional cell
Cell: a = 5.303 Å, b = 7.861 Å, c = 6.177 Å
Ti ×4 at 0.0000 0.5000 0.5000; neighbours 6 O at 1.84–2.04 Å
Si ×4 at 0.0000 0.8509 0.2500; neighbours 4 O at 1.60–1.65 Å
O ×8 at 0.0000 0.7326 0.4612; neighbours 1 Si at 1.60 Å, 1 Ti at 1.84 Å
O ×8 at 0.7469 0.9735 0.2500; neighbours 1 Si at 1.65 Å, 2 Ti at 2.04 Å
Volume 64.4 Å³ per formula unit, formation energy -3.079 eV/atom

---

### TiSiO4
Space group Ia-3d (No. 230), 144 atoms in the conventional cell
Cell: a = 11.076 Å
Ti ×24 at 0.0000 0.2500 0.6250; neighbours 8 O at 2.11 Å
Si ×24 at 0.5000 0.7500 0.3750; neighbours 4 O at 1.62 Å
O ×96 at 0.0899 0.1850 0.2796; neighbours 1 Si at 1.62 Å, 2 Ti at 2.11 Å
Volume 56.6 Å³ per formula unit, formation energy -2.807 eV/atom

---

### TiSi5O13
Space group P1 (No. 1), 152 atoms in the conventional cell
Cell: a = 14.672 Å, b = 14.754 Å, c = 14.777 Å, α = 73.72 °, β = 72.62 °, γ = 87.27 °
Ti: neighbours 5 to 6 O at 1.77–2.50 Å
Si: neighbours 4 to 5 O at 1.58–1.83 Å, 0 to 1 Si at 2.44 Å
O: neighbours 0 to 2 Si at 1.58–1.83 Å, 0 to 2 Ti at 1.77–2.50 Å, 0 to 1 O at 1.44–1.49 Å
Volume 366.0 Å³ per formula unit, formation energy -2.867 eV/atom

* * *

Polymorphs of Mg30TiSiO32 (±7 meV/atom)

1) Cm, 600.4 Å³ per formula unit, energy above the lowest 0 meV/atom
   Mg: 6 O at 1.93–2.27 Å
   Ti: 6 O at 2.12–2.20 Å
   Si: 3 O at 1.85 Å
   O: 5 to 6 Mg at 1.93–2.27 Å, 0 to 1 Ti at 2.12–2.20 Å, 0 to 1 Si at 1.85 Å

2) P1, 600.2 Å³ per formula unit, energy above the lowest 0 meV/atom
   Mg: 6 O at 1.93–2.29 Å
   Ti: 6 O at 1.98–2.20 Å
   Si: 3 O at 1.80–1.87 Å
   O: 4 to 6 Mg at 1.93–2.29 Å, 0 to 1 Ti at 1.98–2.20 Å, 0 to 1 Si at 1.80–1.87 Å

* * *

Crystal structure (±0.03 eV/atom)

### Na2Ti2Si2O11
Space group P1 (No. 1), 34 atoms in the conventional cell
Cell: a = 5.328 Å, b = 7.001 Å, c = 12.267 Å, α = 93.81 °, β = 95.73 °, γ = 91.05 °
Na ×1 at 0.8390 0.3228 0.2175; neighbours 8 O at 2.49–2.74 Å
Na ×1 at 0.1596 0.6712 0.7898; neighbours 8 O at 2.50–2.70 Å
Na ×1 at 0.7488 0.1046 0.4835; neighbours 7 O at 2.27–2.80 Å
Na ×1 at 0.2545 0.8891 0.5224; neighbours 7 O at 2.26–2.80 Å
Ti ×1 at 0.8585 0.8191 0.2684; neighbours 5 O at 1.77–1.94 Å
Ti ×1 at 0.7806 0.6092 0.5070; neighbours 6 O at 1.80–2.18 Å, 1 Ti at 2.86 Å
Ti ×1 at 0.1460 0.1749 0.7375; neighbours 5 O at 1.77–1.94 Å
Ti ×1 at 0.2223 0.3848 0.4988; neighbours 6 O at 1.80–2.17 Å, 1 Ti at 2.86 Å
Si ×1 at 0.3502 0.1177 0.2855; neighbours 4 O at 1.60–1.64 Å
Si ×1 at 0.3644 0.5492 0.2726; neighbours 4 O at 1.59–1.67 Å
Si ×1 at 0.6545 0.8763 0.7203; neighbours 4 O at 1.60–1.64 Å
Si ×1 at 0.6379 0.4450 0.7330; neighbours 4 O at 1.59–1.67 Å
O ×1 at 0.3558 0.3230 0.2298; neighbours 2 Si at 1.63 Å, 2 Na at 2.59–2.74 Å
O ×1 at 0.4181 0.5619 0.4090; neighbours 1 Si at 1.67 Å, 2 Ti at 2.05–2.18 Å, 1 Na at 2.80 Å
O ×1 at 0.3464 0.1630 0.4179; neighbours 1 Si at 1.64 Å, 1 Ti at 1.95 Å, 2 Na at 2.27–2.44 Å
O ×1 at 0.3393 0.7760 0.9929; neighbours 1 O at 1.20 Å, 1 Na at 2.63 Å
O ×1 at 0.5836 0.4325 0.5965; neighbours 1 Si at 1.67 Å, 2 Ti at 2.05–2.17 Å, 1 Na at 2.80 Å
O ×1 at 0.9204 0.3967 0.4191; neighbours 2 Ti at 1.80–1.98 Å, 2 Na at 2.44–2.49 Å
O ×1 at 0.1164 0.1929 0.5937; neighbours 2 Ti at 1.77–1.95 Å, 2 Na at 2.32–2.40 Å
O ×1 at 0.0949 0.6288 0.2324; neighbours 1 Si at 1.59 Å, 1 Ti at 1.91 Å, 1 Na at 2.50 Å
O ×1 at 0.0913 0.0120 0.2349; neighbours 1 Si at 1.60 Å, 1 Ti at 1.91 Å, 1 Na at 2.59 Å
O ×1 at 0.5275 0.8757 0.0109; neighbours 1 O at 1.20 Å
O ×1 at 0.8882 0.8007 0.4121; neighbours 2 Ti at 1.77–1.95 Å, 2 Na at 2.31–2.41 Å
O ×1 at 0.6562 0.8311 0.5877; neighbours 1 Si at 1.64 Å, 1 Ti at 1.95 Å, 2 Na at 2.26–2.44 Å
O ×1 at 0.0820 0.5971 0.5868; neighbours 2 Ti at 1.80–1.98 Å, 2 Na at 2.44–2.50 Å
O ×1 at 0.9066 0.3634 0.7723; neighbours 1 Si at 1.59 Å, 1 Ti at 1.91 Å, 1 Na at 2.51 Å
O ×1 at 0.6012 0.6366 0.2200; neighbours 1 Si at 1.60 Å, 1 Ti at 1.88 Å, 1 Na at 2.56 Å
O ×1 at 0.9150 0.9803 0.7701; neighbours 1 Si at 1.60 Å, 1 Ti at 1.91 Å, 1 Na at 2.56 Å
O ×1 at 0.4007 0.3592 0.7859; neighbours 1 Si at 1.60 Å, 1 Ti at 1.88 Å, 1 Na at 2.55 Å
O ×1 at 0.6115 0.0194 0.2651; neighbours 1 Si at 1.60 Å, 1 Ti at 1.94 Å, 2 Na at 2.56–2.73 Å
O ×1 at 0.3949 0.9761 0.7417; neighbours 1 Si at 1.60 Å, 1 Ti at 1.94 Å, 2 Na at 2.59–2.74 Å
O ×1 at 0.6499 0.6710 0.7760; neighbours 2 Si at 1.63 Å, 2 Na at 2.63–2.70 Å
O ×1 at 0.1252 0.2045 0.9873; neighbours 1 O at 1.20 Å
O ×1 at 0.9185 0.2347 0.0151; neighbours 1 O at 1.20 Å, 1 Na at 2.60 Å
Volume 227.1 Å³ per formula unit, formation energy -2.656 eV/atom

* * *

Crystal structures (±3 kJ/mol per atom)

Li3TiSiO5
Space group Pna2_1 (No. 33), 40 atoms in the conventional cell
Cell: a = 5.655 Å, b = 15.923 Å, c = 4.532 Å
Li ×4 at 0.6533 0.0891 0.0132; neighbours 4 O at 1.91–2.02 Å
Li ×4 at 0.3353 0.4916 0.5166; neighbours 4 O at 1.93–2.00 Å
Li ×4 at 0.2988 0.3069 0.5385; neighbours 5 O at 1.88–2.42 Å
Ti ×4 at 0.1414 0.1956 0.0410; neighbours 5 O at 1.83–2.46 Å
Si ×4 at 0.1706 0.5942 0.0020; neighbours 4 O at 1.60–1.70 Å
O ×4 at 0.3192 0.3000 0.0712; neighbours 2 Ti at 1.83–1.95 Å, 3 Li at 2.02–2.42 Å
O ×4 at 0.3978 0.9002 0.0978; neighbours 1 Si at 1.61 Å, 3 Li at 1.88–2.00 Å
O ×4 at 0.3196 0.5134 0.0992; neighbours 1 Si at 1.60 Å, 3 Li at 1.92–1.99 Å
O ×4 at 0.3209 0.6839 0.0791; neighbours 1 Si at 1.70 Å, 2 Li at 2.08–2.16 Å, 2 Ti at 2.11–2.46 Å
O ×4 at 0.3258 0.0982 0.1363; neighbours 1 Si at 1.66 Å, 1 Ti at 1.92 Å, 2 Li at 1.94–2.00 Å
Volume 102.0 Å³ per formula unit, formation energy -2682 kJ/mol

Li7Ti3Si2O12
Space group C2/m (No. 12), 48 atoms in the conventional cell
Cell: a = 4.870 Å, b = 8.406 Å, c = 9.737 Å, β = 99.66 °
Li ×4 at 0.2439 0.0000 0.2606; neighbours 6 O at 1.97–2.15 Å
Li ×2 at 0.0000 0.0000 0.5000; neighbours 6 O at 2.06 Å
Li ×8 at 0.2467 0.1636 0.7418; neighbours 6 O at 1.98–2.19 Å
Ti ×2 at 0.5000 0.0000 0.0000; neighbours 6 O at 2.01–2.03 Å, 6 Ti at 2.78–2.86 Å
Ti ×4 at 0.5000 0.3403 0.0000; neighbours 6 O at 2.00–2.04 Å, 6 Ti at 2.68–2.87 Å
Si ×4 at 0.5000 0.1668 0.5000; neighbours 6 O at 1.82 Å
O ×4 at 0.1277 0.0000 0.8689; neighbours 3 Li at 2.00–2.02 Å, 3 Ti at 2.02 Å
O ×8 at 0.6523 0.6863 0.3979; neighbours 2 Si at 1.82 Å, 4 Li at 1.98–2.19 Å
O ×8 at 0.3732 0.1676 0.1220; neighbours 3 Ti at 2.00–2.04 Å, 3 Li at 2.09–2.12 Å
O ×4 at 0.4079 0.0000 0.6022; neighbours 2 Si at 1.82 Å, 4 Li at 1.97–2.17 Å
Volume 196.5 Å³ per formula unit, formation energy -6466 kJ/mol